Relaxed crystal structure (calculated, machine-learned potential, ±0.7 kcal/mol per atom)

CdO2
Space group Pa-3 (No. 205), 12 atoms in the conventional cell
Cell: a = 5.278 Å
Cd ×4 at 0.5000 0.0000 0.0000
O ×8 at 0.0818 0.4182 0.5818
Volume 36.8 Å³ per formula unit, formation energy -53 kcal/mol